## Crystal structures (computed, from a machine-learned potential, ±1.2 kcal/mol per atom)

Sr3TaN3
Space group P6_3/m (No. 176), 14 atoms in the conventional cell
Cell: a = 7.875 Å, c = 5.442 Å
Sr ×6 at 0.8889 0.6418 0.2500
Ta ×2 at 0.6667 0.3333 0.7500
N ×6 at 0.8719 0.6072 0.7500
Volume 146.1 Å³ per formula unit, formation energy -156 kcal/mol
Same arrangement of atoms: Ca3TiN3, Ba3TaN3, Ca3RhN3

BaCdV2O7
Space group Pnma (No. 62), 44 atoms in the conventional cell
Cell: a = 15.303 Å, b = 5.667 Å, c = 7.380 Å
Ba ×4 at 0.7885 0.2500 0.8571
V ×4 at 0.0595 0.2500 0.3039
V ×4 at 0.8575 0.2500 0.3345
Cd ×4 at 0.5518 0.2500 0.6159
O ×4 at 0.1512 0.2500 0.4198
O ×8 at 0.9422 0.9903 0.8390
O ×4 at 0.9637 0.2500 0.4436
O ×8 at 0.3473 0.4900 0.3021
O ×4 at 0.2747 0.2500 0.0211
Volume 160.0 Å³ per formula unit, formation energy -640 kcal/mol

---

## Crystal structures (±0.03 eV per atom)

BrF5
Space group Cmc2_1 (No. 36), 24 atoms in the conventional cell
Cell: a = 6.327 Å, b = 7.121 Å, c = 7.864 Å
Br ×4 at 0.5000 0.6733 0.7521; neighbours 5 F at 1.70–1.80 Å
F ×8 at 0.2782 0.1936 0.7392; neighbours 1 Br at 1.77 Å
F ×4 at 0.5000 0.1483 0.1094; neighbours 1 Br at 1.70 Å
F ×4 at 0.5000 0.1484 0.4059; neighbours 1 Br at 1.75 Å
F ×4 at 0.5000 0.4705 0.0642; neighbours 1 Br at 1.80 Å
Volume 88.6 Å³ per formula unit, formation energy -5.08 eV per formula unit

CeSe2
Space group R-3m (No. 166), 54 atoms in the conventional cell
Cell: a = 13.427 Å, c = 11.388 Å
Ce ×18 at 0.6685 0.6667 0.1667; neighbours 8 Se at 2.93–3.21 Å
Se ×18 at 0.1519 0.3039 0.9998; neighbours 4 Ce at 2.93–2.96 Å
Se ×18 at 0.5644 0.7822 0.3278; neighbours 1 Se at 2.38 Å, 4 Ce at 3.15–3.21 Å
Volume 98.8 Å³ per formula unit, formation energy -5.09 eV per formula unit

SiO2
Space group Pc (No. 7), 36 atoms in the conventional cell
Cell: a = 4.974 Å, b = 15.558 Å, c = 8.969 Å, β = 123.42 °
Si ×2 at 0.5496 0.5565 0.7960; neighbours 4 O at 1.60 Å
Si ×2 at 0.0456 0.9446 0.7932; neighbours 4 O at 1.60 Å
Si ×2 at 0.9603 0.5518 0.2077; neighbours 4 O at 1.60 Å
Si ×2 at 0.4588 0.9473 0.2049; neighbours 4 O at 1.60 Å
Si ×2 at 0.2438 0.6932 0.5005; neighbours 4 O at 1.60 Å
Si ×2 at 0.7414 0.8069 0.4981; neighbours 4 O at 1.60 Å
O ×2 at 0.2984 0.4783 0.7393; neighbours 2 Si at 1.61 Å
O ×2 at 0.3135 0.9737 0.7557; neighbours 2 Si at 1.61 Å
O ×2 at 0.7971 0.9772 0.2376; neighbours 2 Si at 1.61 Å
O ×2 at 0.8148 0.4726 0.2571; neighbours 2 Si at 1.60 Å
O ×2 at 0.3682 0.6409 0.6820; neighbours 2 Si at 1.60 Å
O ×2 at 0.8611 0.8608 0.6773; neighbours 2 Si at 1.60 Å
O ×2 at 0.0135 0.6330 0.3309; neighbours 2 Si at 1.60 Å
O ×2 at 0.5108 0.8654 0.3260; neighbours 2 Si at 1.60 Å
O ×2 at 0.7162 0.5794 0.0032; neighbours 2 Si at 1.60 Å
O ×2 at 0.2124 0.9208 0.9999; neighbours 2 Si at 1.60 Å
O ×2 at 0.5458 0.7239 0.4943; neighbours 2 Si at 1.60 Å
O ×2 at 0.0464 0.7760 0.4949; neighbours 2 Si at 1.60 Å
Volume 48.3 Å³ per formula unit, formation energy -9.50 eV per formula unit

MoWTeSeS2
Space group P3m1 (No. 156), 12 atoms in the conventional cell
Cell: a = 3.263 Å, c = 35.888 Å
Te ×1 at 0.0000 0.0000 0.4158; neighbours 3 Mo at 2.68 Å, 6 Te at 3.26 Å
Te ×1 at 0.0000 0.0000 0.5218; neighbours 3 Mo at 2.68 Å, 6 Te at 3.26 Å
Mo ×1 at 0.6667 0.3333 0.1025; neighbours 6 S at 2.42 Å
Mo ×1 at 0.6667 0.3333 0.4688; neighbours 6 Te at 2.68 Å, 6 Mo at 3.26 Å
W ×1 at 0.0000 0.0000 0.2772; neighbours 6 Se at 2.52 Å
W ×1 at 0.0000 0.0000 0.6544; neighbours 6 S at 2.43 Å
Se ×1 at 0.6667 0.3333 0.3240; neighbours 3 W at 2.52 Å
Se ×1 at 0.6667 0.3333 0.2305; neighbours 3 W at 2.52 Å
S ×1 at 0.6667 0.3333 0.6971; neighbours 3 W at 2.43 Å
S ×1 at 0.0000 0.0000 0.0599; neighbours 3 Mo at 2.42 Å
S ×1 at 0.0000 0.0000 0.1451; neighbours 3 Mo at 2.43 Å
S ×1 at 0.6667 0.3333 0.6117; neighbours 3 W at 2.43 Å
Volume 165.5 Å³ per formula unit, formation energy -3.80 eV per formula unit

SbS
Space group P-1 (No. 2), 4 atoms in the conventional cell
Cell: a = 4.567 Å, b = 4.917 Å, c = 5.504 Å, α = 66.91 °, β = 74.96 °, γ = 77.42 °
Sb ×2 at 0.7867 0.7812 0.6314; neighbours 2 S at 2.46–2.50 Å
S ×2 at 0.1662 0.3423 0.7771; neighbours 2 Sb at 2.46–2.50 Å
Volume 54.4 Å³ per formula unit, formation energy -0.22 eV per formula unit

MgCo2Nb2O8
Space group Cm (No. 8), 26 atoms in the conventional cell
Cell: a = 12.602 Å, b = 3.862 Å, c = 7.089 Å, β = 106.47 °
Mg ×2 at 0.8360 0.5000 0.4844; neighbours 5 O at 1.96–2.12 Å
Nb ×2 at 0.9177 0.0000 0.8139; neighbours 6 O at 1.87–2.13 Å
Nb ×2 at 0.6130 0.5000 0.2176; neighbours 6 O at 1.85–2.25 Å
Co ×2 at 0.7029 0.5000 0.7846; neighbours 5 O at 1.98–2.34 Å
Co ×2 at 0.7998 0.0000 0.1482; neighbours 5 O at 2.00–2.22 Å
O ×2 at 0.5722 0.5000 0.8869; neighbours 2 Nb at 1.87–2.25 Å, 1 Co at 1.98 Å
O ×2 at 0.9556 0.0000 0.1265; neighbours 2 Nb at 1.90–2.13 Å, 1 Co at 2.01 Å
O ×2 at 0.7747 0.5000 0.1983; neighbours 1 Mg at 1.96 Å, 2 Co at 2.00 Å, 1 Nb at 2.08 Å
O ×2 at 0.8802 0.0000 0.5313; neighbours 1 Nb at 1.92 Å, 2 Mg at 2.01 Å
O ×2 at 0.8889 0.5000 0.7841; neighbours 2 Nb at 1.96 Å, 1 Mg at 2.04 Å, 1 Co at 2.34 Å
O ×2 at 0.6680 0.5000 0.4882; neighbours 1 Nb at 1.85 Å, 1 Co at 2.02 Å, 1 Mg at 2.12 Å
O ×2 at 0.7608 0.0000 0.8508; neighbours 3 Co at 2.02–2.07 Å, 1 Nb at 2.07 Å
O ×2 at 0.6303 0.0000 0.1852; neighbours 2 Nb at 1.96 Å, 1 Co at 2.22 Å
Volume 165.4 Å³ per formula unit, formation energy -30.39 eV per formula unit